## Relaxed crystal structures (computed, machine-learned potential, ±0.03 eV per atom)

Li2SO4
Space group Cmcm (No. 63), 28 atoms in the conventional cell
Cell: a = 5.452 Å, b = 8.076 Å, c = 6.060 Å
Li ×4; neighbours 6 O at 2.03–2.18 Å
Li ×4; neighbours 4 O at 1.94–2.07 Å
S ×4; neighbours 4 O at 1.46–1.48 Å
O ×8; neighbours 1 S at 1.48 Å, 3 Li at 2.07–2.18 Å
O ×8; neighbours 1 S at 1.46 Å, 2 Li at 1.94–2.03 Å
Volume 66.7 Å³ per formula unit, formation energy -14.85 eV per formula unit

---

Li2SO4
Space group I-42m (No. 121), 14 atoms in the conventional cell
Cell: a = 4.674 Å, c = 7.202 Å
Li ×4; neighbours 4 O at 1.96 Å
S ×2; neighbours 4 O at 1.47 Å
O ×8; neighbours 1 S at 1.47 Å, 2 Li at 1.96 Å
Volume 78.7 Å³ per formula unit, formation energy -15.03 eV per formula unit

* * *

## LiA2S3O12 in P2_1/c (No. 14): A = V, Cr, Mn, Fe, Co and Cu (±0.03 eV/atom)

- LiV2S3O12: a 8.316 Å, b 8.733 Å, c 14.438 Å, β 124.6 °, volume per formula unit 215.7 Å³, formation energy from the elements -1.919 eV/atom
- LiCr2S3O12: a 8.213 Å, b 8.571 Å, c 14.687 Å, β 123.6 °, volume per formula unit 215.3 Å³, formation energy from the elements -1.829 eV/atom
- LiMn2S3O12: a 8.266 Å, b 8.635 Å, c 14.518 Å, β 122.6 °, volume per formula unit 218.3 Å³, formation energy from the elements -1.834 eV/atom
- LiFe2S3O12: a 8.382 Å, b 8.629 Å, c 14.487 Å, β 124.8 °, volume per formula unit 215.1 Å³, formation energy from the elements -1.717 eV/atom
- LiCo2S3O12: a 8.235 Å, b 8.611 Å, c 14.279 Å, β 124.7 °, volume per formula unit 208.2 Å³, formation energy from the elements -1.580 eV/atom
- LiCu2S3O12: a 8.070 Å, b 8.408 Å, c 14.344 Å, β 123.0 °, volume per formula unit 204.0 Å³, formation energy from the elements -1.372 eV/atom

* * *

## Mixtures of solids and their lowest-energy products at 0 K

Li2S + Ir: no products of lower energy found
2 LuCl3 + 3 Ba → 2 Lu + 3 BaCl2   -165 ± 5 kcal/mol
3 ReO2 + 4 Sc → 3 Re + 2 Sc2O3   -599 ± 6 kcal/mol
PBr3 + Pm → P + PmBr3   -153 ± 2 kcal/mol

* * *

## Reactions of solids, 0 K

2 Li2S + HfSe2 = 2 Li2Se + HfS2   -4 ± 6 kcal/mol
2 LiI + BaF2 = 2 LiF + BaI2   -22 ± 1.2 kcal/mol
2 Al2S3 + 3 ZrO2 = 2 Al2O3 + 3 ZrS2   -73 ± 10 kcal/mol
3 SrO + 2 GaI3 = 3 SrI2 + Ga2O3   -137 ± 5 kcal/mol
SrS + ZnF2 = SrF2 + ZnS   -43 ± 3 kcal/mol
3 Cs2S + 2 LaCl3 = 6 CsCl + La2S3   -151 ± 9 kcal/mol
2 Nd2S3 + 3 ZrTe2 = 2 Nd2Te3 + 3 ZrS2   12 ± 13 kcal/mol
Na2Se + BeTe = Na2Te + BeSe   -12 ± 3 kcal/mol

* * *

Li2S + ZnO → Li2O + ZnS   -3 ± 11 kJ/mol
2 CdSe + ZrTe2 → 2 CdTe + ZrSe2   -58 ± 20 kJ/mol
Ga2O3 + 2 LuI3 → 2 GaI3 + Lu2O3   -153 ± 20 kJ/mol
3 MgTe + La2O3 → 3 MgO + La2Te3   -279 ± 30 kJ/mol
3 MgO + Ga2Te3 → 3 MgTe + Ga2O3   287 ± 30 kJ/mol
3 BaTe + 2 GdCl3 → 3 BaCl2 + Gd2Te3   -138 ± 40 kJ/mol

* * *

Li2S + ZnCl2 = 2 LiCl + ZnS
Formation energies (kcal/mol): Li2S -107; ZnCl2 -100; LiCl -98; ZnS -48.
ΔE = 2×(-98) + 1×(-48) − 1×(-107) − 1×(-100) = -37 ± 3 kcal/mol

3 K2Te + 2 ScBr3 = 6 KBr + Sc2Te3
Formation energies (kcal/mol): K2Te -82.0; ScBr3 -169.9; KBr -92.5; Sc2Te3 -165.0.
ΔE = 6×(-92.5) + 1×(-165.0) − 3×(-82.0) − 2×(-169.9) ≈ -134 ± 12 kcal/mol

3 CdS + 2 GaN = Cd3N2 + Ga2S3
Formation energies (kcal/mol): CdS -36.9; GaN -31.5; Cd3N2 54.6; Ga2S3 -100.0.
ΔE = 1×(54.6) + 1×(-100.0) − 3×(-36.9) − 2×(-31.5) ≈ 128 ± 8 kcal/mol

6 NaI + Ga2Te3 = 3 Na2Te + 2 GaI3
Formation energies (kcal/mol): NaI -69.3; Ga2Te3 -47.1; Na2Te -76.8; GaI3 -53.7.
ΔE = 3×(-76.8) + 2×(-53.7) − 6×(-69.3) − 1×(-47.1) ≈ 125 ± 12 kcal/mol

2 CsF + CaBr2 = 2 CsBr + CaF2
Formation energies (kcal/mol): CsF -133; CaBr2 -161; CsBr -96; CaF2 -295.
ΔE = 2×(-96) + 1×(-295) − 2×(-133) − 1×(-161) = -60 ± 1.2 kcal/mol

3 SrSe + 2 YI3 = 3 SrI2 + Y2Se3
Formation energies (kcal/mol): SrSe -110; YI3 -151; SrI2 -136; Y2Se3 -253.
ΔE = 3×(-136) + 1×(-253) − 3×(-110) − 2×(-151) = -29 ± 10 kcal/mol